## Crystal structures (calculated, machine-learned potential, ±0.05 eV per atom)

### SrMg2
Space group Imma (No. 74), 12 atoms in the conventional cell
Cell: a = 5.312 Å, b = 8.288 Å, c = 8.890 Å
Sr ×4 at 0.5000 0.7500 0.9481; neighbours 12 Mg at 3.60–3.83 Å, 4 Sr at 4.25–4.41 Å
Mg ×8 at 0.0000 0.9400 0.1643; neighbours 4 Mg at 3.06–3.15 Å, 6 Sr at 3.60–3.83 Å
Volume 97.8 Å³ per formula unit, formation energy -0.15 eV per formula unit

### Sr3Mg
Space group Fm-3m (No. 225), 16 atoms in the conventional cell
Cell: a = 8.895 Å
Sr ×4 at 0.5000 0.0000 0.5000; neighbours 8 Sr at 3.85 Å
Sr ×8 at 0.2500 0.2500 0.2500; neighbours 10 Sr at 3.85–4.45 Å, 4 Mg at 3.85 Å
Mg ×4 at 0.5000 0.0000 0.0000; neighbours 8 Sr at 3.85 Å
Volume 175.9 Å³ per formula unit, formation energy 0.26 eV per formula unit

### SrMg2
Space group P6_3/mmc (No. 194), 12 atoms in the conventional cell
Cell: a = 6.440 Å, c = 10.373 Å
Sr ×4 at 0.3333 0.6667 0.9392; neighbours 12 Mg at 3.72–3.77 Å, 4 Sr at 3.93 Å
Mg ×6 at 0.8332 0.1668 0.7500; neighbours 6 Mg at 3.19–3.22 Å, 6 Sr at 3.72–3.77 Å
Mg ×2 at 0.0000 0.0000 0.5000; neighbours 6 Mg at 3.19 Å, 6 Sr at 3.77 Å
Volume 93.1 Å³ per formula unit, formation energy -0.34 eV per formula unit

### SrMg3
Space group Pmm2 (No. 25), 4 atoms in the conventional cell
Cell: a = 3.579 Å, b = 5.299 Å, c = 6.338 Å
Sr ×1 at 0.5000 0.5000 0.1611; neighbours 10 Mg at 3.50–3.67 Å, 2 Sr at 3.58 Å
Mg ×1 at 0.0000 0.5000 0.6563; neighbours 6 Mg at 3.16–3.32 Å, 4 Sr at 3.61–3.67 Å
Mg ×1 at 0.0000 0.0000 0.3851; neighbours 4 Mg at 3.16 Å, 4 Sr at 3.50 Å
Mg ×1 at 0.5000 0.0000 0.7976; neighbours 6 Mg at 3.17–3.32 Å, 2 Sr at 3.51 Å
Volume 120.2 Å³ per formula unit, formation energy 0.33 eV per formula unit

### SrMg
Space group C2/m (No. 12), 8 atoms in the conventional cell
Cell: a = 13.067 Å, b = 3.949 Å, c = 6.074 Å, β = 111.49 °
Sr ×4 at 0.8970 0.5000 0.6701; neighbours 7 Mg at 3.67–3.79 Å, 6 Sr at 3.92–4.14 Å
Mg ×4 at 0.6540 0.5000 0.8705; neighbours 2 Mg at 3.13 Å, 7 Sr at 3.67–3.79 Å
Volume 72.9 Å³ per formula unit, formation energy -0.05 eV per formula unit

### SrMg5
Space group P-6m2 (No. 187), 6 atoms in the conventional cell
Cell: a = 3.428 Å, c = 15.995 Å
Sr ×1 at 0.6667 0.3333 0.0000; neighbours 6 Sr at 3.43 Å, 6 Mg at 3.60 Å
Mg ×2 at 0.0000 0.0000 0.8123; neighbours 9 Mg at 3.20–3.43 Å, 3 Sr at 3.60 Å
Mg ×2 at 0.6667 0.3333 0.6555; neighbours 12 Mg at 3.18–3.43 Å
Mg ×1 at 0.0000 0.0000 0.5000; neighbours 12 Mg at 3.18–3.43 Å
Volume 162.8 Å³ per formula unit, formation energy 0.86 eV per formula unit

### Sr9Mg38
Space group P6_3/mmc (No. 194), 94 atoms in the conventional cell
Cell: a = 10.455 Å, c = 27.797 Å
Sr ×6 at 0.0469 0.5234 0.7500; neighbours 14 Mg at 3.64–3.89 Å, 2 Sr at 4.49 Å
Sr ×12 at 0.2750 0.1375 0.5623; neighbours 12 Mg at 3.58–3.78 Å, 4 Sr at 4.27–4.31 Å
Mg ×4 at 0.0000 0.0000 0.6576; neighbours 9 Mg at 3.04–3.19 Å, 3 Sr at 3.63 Å
Mg ×4 at 0.6667 0.3333 0.5434; neighbours 7 Mg at 3.25–3.27 Å, 3 Sr at 3.59 Å
Mg ×4 at 0.6667 0.3333 0.6603; neighbours 7 Mg at 3.08–3.25 Å
Mg ×4 at 0.6667 0.3333 0.1497; neighbours 9 Mg at 3.00–3.25 Å, 3 Sr at 3.81 Å
Mg ×6 at 0.0000 0.5000 0.5000; neighbours 8 Mg at 3.04–3.29 Å, 4 Sr at 3.74 Å
Mg ×6 at 0.8030 0.9015 0.7500; neighbours 10 Mg at 2.96–3.15 Å, 2 Sr at 3.71 Å
Mg ×12 at 0.4675 0.2337 0.0545; neighbours 9 Mg at 3.00–3.27 Å, 3 Sr at 3.69 Å
Mg ×12 at 0.0120 0.5060 0.1184; neighbours 7 Mg at 3.13–3.29 Å, 3 Sr at 3.63–3.70 Å
Mg ×12 at 0.3351 0.1676 0.1534; neighbours 8 Mg at 2.96–3.22 Å, 4 Sr at 3.78–3.89 Å
Mg ×12 at 0.3387 0.1694 0.6896; neighbours 7 Mg at 3.08–3.36 Å, 3 Sr at 3.58–3.64 Å
Volume 1315.8 Å³ per formula unit, formation energy -3.12 eV per formula unit

### Sr3Mg
Space group Pm-3m (No. 221), 4 atoms in the conventional cell
Cell: a = 5.652 Å
Sr ×3 at 0.0000 0.0000 0.5000; neighbours 4 Mg at 4.00 Å, 8 Sr at 4.00 Å
Mg ×1 at 0.5000 0.5000 0.5000; neighbours 12 Sr at 4.00 Å
Volume 180.6 Å³ per formula unit, formation energy 0.16 eV per formula unit


## Crystal structures (±0.05 eV/atom)

### SrMg2
Space group P-62m (No. 189), 6 atoms in the conventional cell
Cell: a = 6.526 Å, c = 5.296 Å
Sr ×2 at 0.6667 0.3333 0.0000; neighbours 9 Mg at 3.56–3.77 Å, 3 Sr at 3.77 Å
Mg ×3 at 0.7218 0.0000 0.5000; neighbours 4 Mg at 3.14–3.21 Å, 4 Sr at 3.56 Å
Mg ×1 at 0.0000 0.0000 0.0000; neighbours 6 Mg at 3.21 Å, 6 Sr at 3.77 Å
Volume 97.7 Å³ per formula unit, formation energy 0.059 eV/atom

### SrMg3
Space group P-6m2 (No. 187), 4 atoms in the conventional cell
Cell: a = 3.619 Å, c = 10.708 Å
Sr ×1 at 0.3333 0.6667 0.0000; neighbours 6 Mg at 3.61 Å, 6 Sr at 3.62 Å
Mg ×1 at 0.3333 0.6667 0.5000; neighbours 6 Mg at 3.19 Å
Mg ×2 at 0.6667 0.3333 0.7255; neighbours 3 Mg at 3.19 Å, 3 Sr at 3.61 Å
Volume 121.5 Å³ per formula unit, formation energy 0.175 eV/atom

### SrMg
Space group P4/mmm (No. 123), 2 atoms in the conventional cell
Cell: a = 4.179 Å, c = 4.147 Å
Sr ×1 at 0.5000 0.5000 0.5000; neighbours 8 Mg at 3.61 Å, 6 Sr at 4.15–4.18 Å
Mg ×1 at 0.0000 0.0000 0.0000; neighbours 8 Sr at 3.61 Å
Volume 72.4 Å³ per formula unit, formation energy -0.059 eV/atom

### SrMg2
Space group Amm2 (No. 38), 12 atoms in the conventional cell
Cell: a = 4.875 Å, b = 3.729 Å, c = 21.298 Å
Sr ×2 at 0.5000 0.5000 0.0746; neighbours 9 Mg at 3.41–3.83 Å, 5 Sr at 3.73–4.87 Å
Sr ×2 at 0.5000 0.5000 0.8889; neighbours 10 Mg at 3.48–3.78 Å, 5 Sr at 3.73–4.87 Å
Mg ×2 at 0.0000 0.5000 0.6823; neighbours 6 Mg at 3.26–3.32 Å, 4 Sr at 3.83 Å
Mg ×2 at 0.0000 0.0000 0.8115; neighbours 4 Mg at 2.94–3.32 Å, 4 Sr at 3.48 Å
Mg ×2 at 0.0000 0.0000 0.9788; neighbours 8 Sr at 3.62–3.69 Å
Mg ×2 at 0.5000 0.0000 0.7344; neighbours 6 Mg at 2.94–3.26 Å, 3 Sr at 3.41–3.78 Å
Volume 96.8 Å³ per formula unit, formation energy 0.026 eV/atom

### SrMg2
Space group Cmcm (No. 63), 12 atoms in the conventional cell
Cell: a = 4.521 Å, b = 15.419 Å, c = 5.418 Å
Sr ×4 at 0.5000 0.5865 0.2500; neighbours 10 Mg at 3.48–3.75 Å, 4 Sr at 3.80–4.52 Å
Mg ×4 at 0.5000 0.8926 0.2500; neighbours 2 Mg at 3.07 Å, 6 Sr at 3.54–3.75 Å
Mg ×4 at 0.0000 0.7580 0.2500; neighbours 2 Mg at 3.07 Å, 4 Sr at 3.48–3.62 Å
Volume 94.4 Å³ per formula unit, formation energy -0.013 eV/atom

### Sr3Mg
Space group Immm (No. 71), 8 atoms in the conventional cell
Cell: a = 4.346 Å, b = 6.483 Å, c = 13.033 Å
Sr ×2 at 0.0000 0.0000 0.5000; neighbours 4 Mg at 3.90 Å, 10 Sr at 4.29–4.35 Å
Sr ×4 at 0.5000 0.0000 0.7838; neighbours 2 Mg at 3.56 Å, 10 Sr at 4.00–4.35 Å
Mg ×2 at 0.5000 0.5000 0.5000; neighbours 8 Sr at 3.56–3.90 Å
Volume 183.6 Å³ per formula unit, formation energy 0.022 eV/atom

### SrMg2
Space group Fd-3m (No. 227), 24 atoms in the conventional cell, origin choice 2
Cell: a = 9.067 Å
Sr ×8 at 0.3750 0.3750 0.3750; neighbours 12 Mg at 3.76 Å, 4 Sr at 3.93 Å
Mg ×16 at 0.0000 0.7500 0.7500; neighbours 6 Mg at 3.21 Å, 6 Sr at 3.76 Å
Volume 93.2 Å³ per formula unit, formation energy -0.111 eV/atom

### Sr2Mg
Space group C2/m (No. 12), 12 atoms in the conventional cell
Cell: a = 14.161 Å, b = 4.113 Å, c = 9.293 Å, β = 109.89 °
Sr ×4 at 0.8292 0.5000 0.3698; neighbours 3 Mg at 3.70–3.79 Å, 10 Sr at 4.02–4.61 Å
Sr ×4 at 0.5275 0.5000 0.2169; neighbours 4 Mg at 3.71 Å, 8 Sr at 3.84–4.22 Å
Mg ×4 at 0.6784 0.0000 0.0417; neighbours 2 Mg at 3.16 Å, 7 Sr at 3.70–3.79 Å
Volume 127.2 Å³ per formula unit, formation energy -0.006 eV/atom